# Relaxed crystal structures (calculated, machine-learned potential, ±1.2 kcal/mol per atom)

Al6Zr10O
Space group P-31m (No. 162), 17 atoms in the conventional cell
Cell: a = 8.183 Å, c = 5.622 Å
Zr ×6 at 0.0000 0.7671 0.2548
Zr ×2 at 0.3333 0.6667 0.5000
Zr ×2 at 0.6667 0.3333 0.0000
Al ×6 at 0.0000 0.3990 0.2447
O ×1 at 0.0000 0.0000 0.5000
Volume 326.0 Å³ per formula unit, formation energy -284 kcal/mol
Same arrangement of atoms: Ta10Al6B, V10BSi6, Nb10Ge6C

MgMn2Sb4O12
Space group P1 (No. 1), 19 atoms in the conventional cell
Cell: a = 4.778 Å, b = 4.894 Å, c = 10.043 Å, α = 81.89 °, β = 82.94 °, γ = 88.10 °
Mg ×1 at 0.6291 0.1395 0.0318
Mn ×1 at 0.0100 0.0362 0.3315
Mn ×1 at 0.3970 0.3765 0.8019
Sb ×1 at 0.1791 0.8351 0.9635
Sb ×1 at 0.9156 0.9431 0.6596
Sb ×1 at 0.5547 0.5708 0.2037
Sb ×1 at 0.4562 0.4878 0.5091
O ×1 at 0.0754 0.6746 0.8030
O ×1 at 0.3103 0.8898 0.1682
O ×1 at 0.1580 0.7858 0.5118
O ×1 at 0.3768 0.4785 0.0200
O ×1 at 0.2994 0.3665 0.3509
O ×1 at 0.2265 0.2305 0.6475
O ×1 at 0.8141 0.7842 0.0625
O ×1 at 0.6978 0.7011 0.3572
O ×1 at 0.6248 0.6516 0.6519
O ×1 at 0.7943 0.2628 0.1787
O ×1 at 0.7259 0.1001 0.8180
O ×1 at 0.7548 0.1855 0.5122
Volume 230.7 Å³ per formula unit, formation energy -775 kcal/mol

MgTb2S4
Space group Fd-3m (No. 227), 56 atoms in the conventional cell, origin choice 2
Cell: a = 11.115 Å
Tb ×16 at 0.2500 0.5000 0.7500
Mg ×8 at 0.8750 0.3750 0.8750
S ×32 at 0.7539 0.2539 0.2539
Volume 171.6 Å³ per formula unit, formation energy -349 kcal/mol
Same arrangement of atoms: ZnV2S4, CoRh2S4, CdTm2S4, ZnTi2O4

Mg2DyHo
Space group Fm-3m (No. 225), 16 atoms in the conventional cell
Cell: a = 7.511 Å
Dy ×4 at 0.0000 0.0000 0.0000
Ho ×4 at 0.0000 0.5000 0.0000
Mg ×8 at 0.2500 0.7500 0.7500
Volume 105.9 Å³ per formula unit, formation energy -10 kcal/mol
Same arrangement of atoms: Li2HgIn, Mg2LuSc, LaHg2In, Mg2PmTm

Tm2S3
Space group R-3c (No. 167), 30 atoms in the conventional cell
Cell: a = 6.786 Å, c = 18.116 Å
Tm ×12 at 0.0000 0.0000 0.3508
S ×18 at 0.3011 0.3011 0.2500
Volume 120.4 Å³ per formula unit, formation energy -272 kcal/mol
Same arrangement of atoms: Al2O3, Pu2S3, In2O3, Rh2O3

NdZnSn
Space group P-3m1 (No. 164), 6 atoms in the conventional cell
Cell: a = 4.802 Å, c = 7.219 Å
Nd ×2 at 0.0000 0.0000 0.7353
Zn ×2 at 0.3333 0.6667 0.5064
Sn ×2 at 0.6667 0.3333 0.0333
Volume 72.1 Å³ per formula unit, formation energy -34 kcal/mol
Same arrangement of atoms: LaAgSn

NaBaWSbO6
Space group P1 (No. 1), 10 atoms in the conventional cell
Cell: a = 5.814 Å, b = 5.827 Å, c = 5.831 Å, α = 66.74 °, β = 63.81 °, γ = 61.30 °
Ba ×1 at 0.2284 0.2339 0.2840
Na ×1 at 0.7221 0.6321 0.8606
Sb ×1 at 0.9742 0.9557 0.0633
W ×1 at 0.4891 0.5089 0.5179
O ×1 at 0.2287 0.3736 0.7356
O ×1 at 0.7811 0.7080 0.1977
O ×1 at 0.2591 0.7348 0.2567
O ×1 at 0.7548 0.3039 0.6726
O ×1 at 0.3710 0.7974 0.6419
O ×1 at 0.6917 0.2517 0.2695
Volume 151.3 Å³ per formula unit, formation energy -516 kcal/mol

NaNd3MnTi3O12
Space group P1 (No. 1), 20 atoms in the conventional cell
Cell: a = 5.414 Å, b = 5.583 Å, c = 7.757 Å, α = 89.88 °, β = 89.86 °, γ = 89.80 °
Na ×1 at 0.4989 0.4726 0.2439
Nd ×1 at 0.0152 0.9426 0.2427
Nd ×1 at 0.5105 0.5531 0.7601
Nd ×1 at 0.9901 0.0498 0.7553
Ti ×1 at 0.5072 0.0156 0.4999
Ti ×1 at 0.0169 0.5014 0.4909
Ti ×1 at 0.4996 0.0051 0.0103
Mn ×1 at 0.0018 0.4952 0.0071
O ×1 at 0.5820 0.0265 0.2544
O ×1 at 0.9163 0.5272 0.2671
O ×1 at 0.4171 0.9768 0.7431
O ×1 at 0.0876 0.4750 0.7367
O ×1 at 0.7874 0.8082 0.9556
O ×1 at 0.7065 0.2798 0.5539
O ×1 at 0.1960 0.1935 0.4623
O ×1 at 0.3114 0.7190 0.0369
O ×1 at 0.1982 0.1762 0.0327
O ×1 at 0.2813 0.7142 0.4599
O ×1 at 0.7819 0.7912 0.5468
O ×1 at 0.6938 0.2769 0.9404
Volume 234.5 Å³ per formula unit, formation energy -1536 kcal/mol